# Relaxed crystal structures (computed, ±0.7 kcal/mol per atom)

### Cs2Lu7CCl18
Space group R-3 (No. 148), 84 atoms in the conventional cell
Cell: a = 9.693 Å, c = 26.809 Å
Cs ×6 at 0.0000 0.0000 0.7776; neighbours 12 Cl at 3.61–3.68 Å
Lu ×18 at 0.9447 0.1765 0.9478; neighbours 1 C at 2.47 Å, 5 Cl at 2.58–2.68 Å
Lu ×3 at 0.6667 0.3333 0.8333; neighbours 6 Cl at 2.59 Å
C ×3 at 0.0000 0.0000 0.0000; neighbours 6 Lu at 2.47 Å
Cl ×18 at 0.2911 0.8621 0.9977; neighbours 2 Lu at 2.58 Å, 1 Cs at 3.61 Å
Cl ×18 at 0.6238 0.5279 0.8887; neighbours 2 Lu at 2.59–2.68 Å, 1 Cs at 3.68 Å
Cl ×18 at 0.1507 0.4288 0.7784; neighbours 2 Lu at 2.60–2.62 Å, 2 Cs at 3.63–3.65 Å
Volume 727.2 Å³ per formula unit, formation energy −1561 kcal/mol

### Zn2P2O7
Space group C2/m (No. 12), 22 atoms in the conventional cell
Cell: a = 6.516 Å, b = 8.250 Å, c = 4.491 Å, β = 104.45 °
Zn ×4 at 0.5000 0.1906 0.0000; neighbours 6 O at 2.02–2.29 Å
P ×4 at 0.2167 0.0000 0.4074; neighbours 4 O at 1.52–1.57 Å
O ×8 at 0.2239 0.1527 0.2222; neighbours 1 P at 1.52 Å, 2 Zn at 2.02–2.29 Å
O ×4 at 0.6181 0.0000 0.2867; neighbours 1 P at 1.52 Å, 2 Zn at 2.06 Å
O ×2 at 0.0000 0.0000 0.5000; neighbours 2 P at 1.57 Å
Volume 116.9 Å³ per formula unit, formation energy −597 kcal/mol